Relaxed crystal structure (calculated, ±0.7 kcal/mol per atom)

### CrO
Space group P2/m (No. 10), 6 atoms in the conventional cell
Cell: a = 2.894 Å, b = 8.114 Å, c = 3.008 Å, β = 90.33 °
Cr ×2 at 0.5000 0.3283 0.5000; neighbours 4 O at 1.98–2.01 Å
Cr ×1 at 0.0000 0.0000 0.0000; neighbours 4 O at 2.00 Å
O ×1 at 0.0000 0.5000 0.5000; neighbours 4 Cr at 2.01 Å
O ×2 at 0.0000 0.1625 0.5000; neighbours 4 Cr at 1.98–2.00 Å
Volume 23.5 Å³ per formula unit, formation energy -81 kcal/mol